Crystal structures (computed, from a machine-learned potential, ±0.03 eV per atom)

### AgZnPS4
Space group Pna2_1 (No. 33), 28 atoms in the conventional cell
Cell: a = 12.464 Å, b = 7.542 Å, c = 6.059 Å
Zn ×4 at 0.8402 0.0101 0.5032
Ag ×4 at 0.0727 0.7220 0.4995
P ×4 at 0.0948 0.2354 0.5052
S ×4 at 0.6715 0.4872 0.6141
S ×4 at 0.6154 0.2410 0.1696
S ×4 at 0.6666 0.0514 0.6546
S ×4 at 0.9357 0.2685 0.5832
Volume 142.4 Å³ per formula unit, formation energy −3.52 eV per formula unit

---

### Mg4CuAl9Si9O36
Space group P2 (No. 3), 59 atoms in the conventional cell
Cell: a = 9.697 Å, b = 9.384 Å, c = 9.726 Å, β = 119.62 °
Mg ×2 at 0.6605 0.7501 0.3235
Mg ×2 at 0.6590 0.2526 0.3211
Al ×2 at 0.7426 0.5017 0.1076
Al ×1 at 0.5000 0.2534 0.0000
Al ×2 at 0.3553 0.0016 0.1017
Al ×1 at 0.5000 0.7482 0.5000
Al ×1 at 0.5000 0.2561 0.5000
Al ×1 at 0.0000 0.7519 0.5000
Al ×1 at 0.0000 0.2509 0.5000
Cu ×1 at 0.0000 0.9977 0.0000
Si ×2 at 0.9022 0.0013 0.2726
Si ×2 at 0.3733 0.5022 0.2683
Si ×2 at 0.8838 0.5033 0.6136
Si ×2 at 0.2727 0.0006 0.3904
Si ×1 at 0.5000 0.7505 0.0000
O ×2 at 0.8276 0.0012 0.0820
O ×2 at 0.9407 0.5119 0.2444
O ×2 at 0.6535 0.3569 0.1407
O ×2 at 0.6463 0.6555 0.1278
O ×2 at 0.4688 0.8488 0.1195
O ×2 at 0.4778 0.1447 0.1343
O ×2 at 0.8605 0.8597 0.3418
O ×2 at 0.8622 0.1422 0.3433
O ×2 at 0.2916 0.5029 0.0833
O ×2 at 0.2792 0.9932 0.2299
O ×2 at 0.8529 0.6437 0.5013
O ×2 at 0.8576 0.3586 0.5095
O ×2 at 0.4846 0.6432 0.3455
O ×2 at 0.4845 0.3620 0.3465
O ×2 at 0.6432 0.8619 0.4996
O ×2 at 0.6476 0.1437 0.5081
O ×2 at 0.2477 0.5043 0.3319
O ×2 at 0.9086 0.9988 0.6511
Volume 769.3 Å³ per formula unit, formation energy −190.13 eV per formula unit

---

### Ni
Space group Fm-3m (No. 225), 4 atoms in the conventional cell
Cell: a = 3.492 Å
Ni ×4 at 0.0000 0.0000 0.0000
Volume 10.6 Å³ per formula unit, formation energy 0.00 eV per formula unit

---

### O2
Space group C2/m (No. 12), 4 atoms in the conventional cell
Cell: a = 5.605 Å, b = 3.225 Å, c = 4.186 Å, β = 117.29 °
O ×4 at 0.4441 0.5000 0.3378
Volume 33.6 Å³ per formula unit, formation energy −0.12 eV per formula unit